# Crystal structures (computed, machine-learned potential, ±0.05 eV/atom)

### CaNdFeSnO6
Space group F-43m (No. 216), 40 atoms in the conventional cell
Cell: a = 7.869 Å
Ca ×4 at 0.5000 0.5000 0.5000; neighbours 12 O at 2.78 Å
Nd ×4 at 0.0000 0.5000 0.5000; neighbours 12 O at 2.78 Å
Fe ×4 at 0.7500 0.2500 0.7500; neighbours 6 O at 1.95 Å
Sn ×4 at 0.7500 0.7500 0.7500; neighbours 6 O at 1.99 Å
O ×24 at 0.4972 0.2500 0.2500; neighbours 1 Fe at 1.95 Å, 1 Sn at 1.99 Å, 2 Nd at 2.78 Å, 2 Ca at 2.78 Å
Volume 121.8 Å³ per formula unit, formation energy -2.531 eV/atom

### Mg4Nb2S9O36
Space group P3c1 (No. 158), 102 atoms in the conventional cell
Cell: a = 8.481 Å, c = 22.400 Å
Mg ×2 at 0.6667 0.3333 0.3522; neighbours 6 O at 2.03 Å
Mg ×2 at 0.6667 0.3333 0.6433; neighbours 6 O at 2.04–2.07 Å
Mg ×2 at 0.3333 0.6667 0.6864; neighbours 6 O at 2.02 Å
Mg ×2 at 0.0000 0.0000 0.0253; neighbours 6 O at 2.00–2.04 Å
Nb ×2 at 0.3333 0.6667 0.9806; neighbours 6 O at 1.90–2.02 Å
Nb ×2 at 0.0000 0.0000 0.3122; neighbours 6 O at 1.88–2.04 Å
S ×6 at 0.9524 0.3397 0.2496; neighbours 4 O at 1.43–1.57 Å
S ×6 at 0.6241 0.6622 0.5850; neighbours 4 O at 1.43–1.58 Å
S ×6 at 0.2846 0.9999 0.9184; neighbours 4 O at 1.43–1.50 Å
O ×6 at 0.8849 0.3925 0.3003; neighbours 1 S at 1.44 Å, 1 Mg at 2.03 Å
O ×6 at 0.4496 0.2858 0.6979; neighbours 1 S at 1.44 Å, 1 Mg at 2.07 Å
O ×6 at 0.5441 0.7092 0.6333; neighbours 1 S at 1.44 Å, 1 Mg at 2.02 Å
O ×6 at 0.1432 0.6600 0.0272; neighbours 1 S at 1.58 Å, 1 Nb at 1.90 Å
O ×6 at 0.2012 0.0114 0.9726; neighbours 1 S at 1.43 Å, 1 Mg at 2.04 Å
O ×6 at 0.7875 0.9368 0.3682; neighbours 1 S at 1.50 Å, 1 Nb at 2.04 Å
O ×6 at 0.7226 0.1674 0.4030; neighbours 1 S at 1.43 Å, 1 Mg at 2.04 Å
O ×6 at 0.5960 0.4806 0.5885; neighbours 1 S at 1.44 Å, 1 Mg at 2.04 Å
O ×6 at 0.3271 0.4676 0.7383; neighbours 1 S at 1.43 Å, 1 Mg at 2.03 Å
O ×6 at 0.3304 0.8513 0.9241; neighbours 1 S at 1.50 Å, 1 Nb at 2.02 Å
O ×6 at 0.9893 0.7992 0.0748; neighbours 1 S at 1.43 Å, 1 Mg at 2.00 Å
O ×6 at 0.9489 0.1597 0.2689; neighbours 1 S at 1.57 Å, 1 Nb at 1.88 Å
Volume 697.7 Å³ per formula unit, formation energy -2.013 eV/atom

### Ba3NiRuSbO9
Space group P-3m1 (No. 164), 30 atoms in the conventional cell
Cell: a = 5.768 Å, c = 14.210 Å
Ba ×2 at 0.6667 0.3333 0.5920; neighbours 12 O at 2.86–2.95 Å
Ba ×2 at 0.3333 0.6667 0.0872; neighbours 12 O at 2.88–2.99 Å
Ba ×2 at 0.0000 0.0000 0.2500; neighbours 12 O at 2.88–2.94 Å
Ni ×1 at 0.0000 0.0000 0.5000; neighbours 6 O at 2.06 Å
Ni ×1 at 0.0000 0.0000 0.0000; neighbours 6 O at 2.08 Å
Sb ×2 at 0.3333 0.6667 0.8448; neighbours 6 O at 1.92–2.05 Å
Ru ×2 at 0.6667 0.3333 0.3513; neighbours 6 O at 1.89–2.05 Å
O ×6 at 0.3369 0.1684 0.0854; neighbours 1 Sb at 1.92 Å, 1 Ni at 2.08 Å, 4 Ba at 2.88–2.95 Å
O ×6 at 0.6587 0.8294 0.5810; neighbours 1 Ru at 1.89 Å, 1 Ni at 2.06 Å, 4 Ba at 2.89–2.95 Å
O ×6 at 0.9668 0.4834 0.2533; neighbours 1 Ru at 2.05 Å, 1 Sb at 2.05 Å, 4 Ba at 2.86–2.99 Å
Volume 204.7 Å³ per formula unit, formation energy -2.198 eV/atom

### AlH5BP2NO9
Space group P2_1/c (No. 14), 76 atoms in the conventional cell
Cell: a = 9.277 Å, b = 8.247 Å, c = 9.415 Å, β = 104.14 °
Al ×4 at 0.7059 0.3470 0.4332; neighbours 6 O at 1.84–1.96 Å
B ×4 at 0.8321 0.9413 0.1958; neighbours 4 O at 1.45–1.48 Å
P ×4 at 0.0856 0.7395 0.7746; neighbours 4 O at 1.50–1.56 Å
P ×4 at 0.4272 0.5618 0.2959; neighbours 4 O at 1.52–1.57 Å
H ×4 at 0.7813 0.6471 0.1029; neighbours 1 N at 1.02 Å
H ×4 at 0.6455 0.5521 0.1542; neighbours 1 N at 1.03 Å
H ×4 at 0.6825 0.5055 0.9929; neighbours 1 N at 1.02 Å
H ×4 at 0.3952 0.3141 0.9835; neighbours 1 N at 1.02 Å
H ×4 at 0.8867 0.5735 0.4960; neighbours 1 O at 0.96 Å
N ×4 at 0.6782 0.9023 0.5646; neighbours 4 H at 1.02 Å
O ×4 at 0.9155 0.7063 0.7411; neighbours 1 B at 1.45 Å, 1 P at 1.56 Å
O ×4 at 0.6873 0.5810 0.7265; neighbours 1 B at 1.45 Å, 1 P at 1.57 Å
O ×4 at 0.8463 0.2198 0.5641; neighbours 1 P at 1.50 Å, 1 Al at 1.88 Å
O ×4 at 0.8444 0.1301 0.8182; neighbours 1 P at 1.51 Å, 1 Al at 1.88 Å
O ×4 at 0.5786 0.4871 0.3054; neighbours 1 P at 1.52 Å, 1 Al at 1.87 Å
O ×4 at 0.9105 0.4189 0.7731; neighbours 1 B at 1.46 Å, 1 P at 1.55 Å
O ×4 at 0.8049 0.9605 0.0350; neighbours 1 H at 0.96 Å, 1 B at 1.48 Å, 1 Al at 1.96 Å
O ×4 at 0.4184 0.8442 0.9325; neighbours 1 P at 1.52 Å, 1 Al at 1.91 Å
O ×4 at 0.3887 0.6645 0.1576; neighbours 1 P at 1.52 Å, 1 Al at 1.84 Å
Volume 174.6 Å³ per formula unit, formation energy -2.080 eV/atom

### CaPd
Space group Pm-3m (No. 221), 2 atoms in the conventional cell
Cell: a = 3.496 Å
Ca ×1 at 0.0000 0.0000 0.0000; neighbours 8 Pd at 3.03 Å, 6 Ca at 3.50 Å
Pd ×1 at 0.5000 0.5000 0.5000; neighbours 8 Ca at 3.03 Å
Volume 42.7 Å³ per formula unit, formation energy -0.605 eV/atom

### CrGa2S4
Space group Fd-3m (No. 227), 56 atoms in the conventional cell, origin choice 2
Cell: a = 10.157 Å
Cr ×8 at 0.1250 0.1250 0.1250; neighbours 4 S at 2.36 Å
Ga ×16 at 0.0000 0.2500 0.7500; neighbours 6 S at 2.45 Å
S ×32 at 0.2407 0.0093 0.5093; neighbours 1 Cr at 2.36 Å, 3 Ga at 2.45 Å
Volume 131.0 Å³ per formula unit, formation energy -0.677 eV/atom